# Relaxed crystal structure (calculated, ±1.2 kcal/mol per atom)

C2H7NOS
Space group Pbca (No. 61), 96 atoms in the conventional cell
Cell: a = 5.691 Å, b = 9.116 Å, c = 16.224 Å
H ×8; neighbours 1 C at 1.09 Å
H ×8; neighbours 1 N at 1.03 Å
H ×8; neighbours 1 C at 1.09 Å
H ×8; neighbours 1 C at 1.09 Å
H ×8; neighbours 1 C at 1.09 Å
H ×8; neighbours 1 C at 1.09 Å
H ×8; neighbours 1 C at 1.09 Å
C ×8; neighbours 3 H at 1.09 Å, 1 S at 1.77 Å
C ×8; neighbours 3 H at 1.09 Å, 1 S at 1.75 Å
S ×8; neighbours 1 O at 1.46 Å, 1 N at 1.53 Å, 2 C at 1.75 Å
N ×8; neighbours 1 H at 1.03 Å, 1 S at 1.53 Å
O ×8; neighbours 1 S at 1.46 Å
Volume 105.2 Å³ per formula unit, formation energy -59 kcal/mol